## Relaxed crystal structure (computed, ±1.2 kcal/mol per atom)

MgBi
Space group C2 (No. 5), 4 atoms in the conventional cell
Cell: a = 3.426 Å, b = 8.262 Å, c = 3.843 Å, β = 92.30 °
Mg ×2 at 0.5000 0.5233 0.0000
Bi ×2 at 0.5000 0.8096 0.5000
Volume 54.4 Å³ per formula unit, formation energy -7 kcal/mol

## Relaxed crystal structures (±5 kJ/mol per atom)

### MgTi6H4O14
Space group P1 (No. 1), 25 atoms in the conventional cell
Cell: a = 3.856 Å, b = 7.151 Å, c = 9.288 Å, α = 79.64 °, β = 89.65 °, γ = 89.67 °
Mg ×1 at 0.2822 0.9604 0.6079; neighbours 5 O at 2.02–2.15 Å
Ti ×1 at 0.7739 0.5416 0.2165; neighbours 6 O at 1.76–2.22 Å
Ti ×1 at 0.2818 0.4614 0.7810; neighbours 6 O at 1.73–2.30 Å, 2 Ti at 2.86 Å
Ti ×1 at 0.7818 0.6685 0.5088; neighbours 6 O at 1.77–2.26 Å
Ti ×1 at 0.2778 0.3399 0.4720; neighbours 6 O at 1.77–2.20 Å
Ti ×1 at 0.7759 0.7388 0.8336; neighbours 6 O at 1.85–2.20 Å, 2 Ti at 2.86 Å
Ti ×1 at 0.2889 0.2292 0.1755; neighbours 6 O at 1.95–2.13 Å
H ×1 at 0.6106 0.1100 0.8991; neighbours 1 O at 0.98 Å
H ×1 at 0.9389 0.1222 0.7998; neighbours 1 O at 0.98 Å
H ×1 at 0.0709 0.9669 0.0388; neighbours 1 O at 0.97 Å
H ×1 at 0.0853 0.8826 0.2058; neighbours 1 O at 0.99 Å
O ×1 at 0.7805 0.6667 0.0352; neighbours 2 Ti at 1.76–1.85 Å
O ×1 at 0.2987 0.3235 0.9545; neighbours 2 Ti at 1.73–2.04 Å
O ×1 at 0.7928 0.7597 0.3190; neighbours 2 Ti at 1.77–1.97 Å
O ×1 at 0.2605 0.2324 0.6679; neighbours 2 Ti at 1.84–2.10 Å, 1 Mg at 2.12 Å
O ×1 at 0.7811 0.8740 0.6121; neighbours 2 Ti at 1.89–2.11 Å, 2 Mg at 2.02 Å
O ×1 at 0.2826 0.1238 0.4053; neighbours 2 Ti at 1.77–2.13 Å, 1 Mg at 2.03 Å
O ×1 at 0.8013 0.0337 0.8709; neighbours 2 H at 0.98 Å, 1 Ti at 2.20 Å
O ×1 at 0.2107 0.9650 0.1260; neighbours 2 H at 0.97 Å, 1 Ti at 2.05 Å
O ×1 at 0.7824 0.2833 0.1816; neighbours 3 Ti at 1.93–1.99 Å
O ×1 at 0.2775 0.7488 0.8048; neighbours 3 Ti at 1.94–2.11 Å, 1 Mg at 2.15 Å
O ×1 at 0.7774 0.4107 0.4523; neighbours 4 Ti at 1.99–2.22 Å
O ×1 at 0.2813 0.6180 0.5418; neighbours 4 Ti at 1.97–2.30 Å
O ×1 at 0.7810 0.5070 0.7411; neighbours 4 Ti at 1.98–2.26 Å
O ×1 at 0.2791 0.4912 0.2542; neighbours 4 Ti at 1.96–2.13 Å
Volume 251.9 Å³ per formula unit, formation energy -6444 kJ/mol

### LiMnC2O6
Space group P2_1/c (No. 14), 40 atoms in the conventional cell
Cell: a = 7.357 Å, b = 9.598 Å, c = 8.866 Å, β = 123.47 °
Li ×4 at 0.1500 0.3821 0.6581; neighbours 4 O at 1.82–2.04 Å
Mn ×4 at 0.9969 0.1232 0.4364; neighbours 5 O at 1.86–2.07 Å, 1 Mn at 2.61 Å
C ×4 at 0.0302 0.3891 0.2756; neighbours 3 O at 1.26–1.29 Å
C ×4 at 0.4091 0.9959 0.6546; neighbours 3 O at 1.23–1.31 Å
O ×4 at 0.0268 0.3339 0.4031; neighbours 1 C at 1.26 Å, 1 Li at 1.97 Å, 1 Mn at 2.07 Å
O ×4 at 0.9738 0.0229 0.2373; neighbours 1 C at 1.29 Å, 1 Mn at 1.93 Å, 1 Li at 2.00 Å
O ×4 at 0.9620 0.8119 0.3394; neighbours 1 C at 1.29 Å, 1 Mn at 1.94 Å, 1 Li at 2.04 Å
O ×4 at 0.3925 0.4912 0.7703; neighbours 1 C at 1.23 Å, 1 Li at 1.82 Å
O ×4 at 0.2996 0.1055 0.5597; neighbours 1 C at 1.31 Å, 1 Mn at 1.87 Å
O ×4 at 0.3021 0.8924 0.6679; neighbours 1 C at 1.31 Å, 1 Mn at 1.86 Å
Volume 130.6 Å³ per formula unit, formation energy -1668 kJ/mol

### KSO2F
Space group P2_1/m (No. 11), 10 atoms in the conventional cell
Cell: a = 4.557 Å, b = 5.656 Å, c = 6.750 Å, β = 106.62 °
K ×2 at 0.6652 0.7500 0.2938; neighbours 6 O at 2.79–2.87 Å, 3 F at 2.81–3.10 Å
S ×2 at 0.8939 0.7500 0.8248; neighbours 2 O at 1.46 Å, 1 F at 1.74 Å
O ×4 at 0.8291 0.5364 0.6971; neighbours 1 S at 1.46 Å, 3 K at 2.79–2.87 Å
F ×2 at 0.7088 0.2500 0.1165; neighbours 1 S at 1.74 Å, 3 K at 2.81–3.10 Å
Volume 83.4 Å³ per formula unit, formation energy -948 kJ/mol